Mixtures of solids and their lowest-energy products at 0 K (calculated)

2 XeF2 + Ir → 2 Xe + IrF4   -88 ± 3 kcal/mol
Cs2Se + WSe2: no products of lower energy found